## Crystal structure (calculated, ±3 kJ/mol per atom)

### Li3NiV4O12
Space group P1 (No. 1), 20 atoms in the conventional cell
Cell: a = 4.900 Å, b = 5.243 Å, c = 7.411 Å, α = 95.81 °, β = 90.19 °, γ = 90.59 °
Li ×1 at 0.5058 0.0657 0.2128; neighbours 6 O at 1.99–2.17 Å
Li ×1 at 0.9903 0.5686 0.2266; neighbours 6 O at 1.98–2.32 Å
Li ×1 at 0.4868 0.0645 0.7126; neighbours 6 O at 1.91–2.26 Å
V ×1 at 0.9989 0.0191 0.9951; neighbours 6 O at 1.70–2.18 Å
V ×1 at 0.4831 0.4918 0.4827; neighbours 6 O at 1.68–2.33 Å
V ×1 at 0.9999 0.0003 0.4791; neighbours 6 O at 1.69–2.36 Å
V ×1 at 0.5030 0.5124 0.9895; neighbours 6 O at 1.70–2.18 Å
Ni ×1 at 0.0048 0.5928 0.7022; neighbours 6 O at 1.99–2.08 Å
O ×1 at 0.3027 0.7779 0.5861; neighbours 2 V at 1.85–2.10 Å, 1 Li at 1.91 Å, 1 Ni at 1.99 Å
O ×1 at 0.1236 0.9611 0.2657; neighbours 2 V at 1.69–2.15 Å, 2 Li at 2.00–2.14 Å
O ×1 at 0.3142 0.1494 0.9628; neighbours 2 V at 1.71–2.10 Å, 2 Li at 2.05–2.16 Å
O ×1 at 0.1891 0.2733 0.5864; neighbours 2 V at 1.81–2.03 Å, 1 Ni at 2.03 Å, 1 Li at 2.11 Å
O ×1 at 0.8118 0.2716 0.0841; neighbours 2 V at 1.70–2.14 Å, 2 Li at 1.98–2.12 Å
O ×1 at 0.3785 0.4610 0.2659; neighbours 2 V at 1.68–2.18 Å, 2 Li at 2.02–2.17 Å
O ×1 at 0.6352 0.4587 0.7773; neighbours 2 V at 1.70–2.33 Å, 1 Ni at 2.04 Å, 1 Li at 2.19 Å
O ×1 at 0.1884 0.6434 0.9527; neighbours 2 V at 1.73–2.18 Å, 1 Ni at 2.05 Å, 1 Li at 2.32 Å
O ×1 at 0.8244 0.6634 0.4695; neighbours 2 V at 1.90–1.95 Å, 1 Li at 2.00 Å, 1 Ni at 2.00 Å
O ×1 at 0.6920 0.7673 0.0826; neighbours 2 V at 1.70–2.14 Å, 2 Li at 1.99–2.15 Å
O ×1 at 0.8692 0.9614 0.7818; neighbours 2 V at 1.70–2.36 Å, 1 Li at 2.03 Å, 1 Ni at 2.08 Å
O ×1 at 0.6982 0.1554 0.4551; neighbours 2 V at 1.71–2.06 Å, 2 Li at 2.04–2.26 Å
Volume 189.4 Å³ per formula unit, formation energy -4437 kJ/mol